Relaxed crystal structure (computed, ±3 kJ/mol per atom)

### Na2WTe4O12
Space group C2/c (No. 15), 76 atoms in the conventional cell
Cell: a = 17.270 Å, b = 5.739 Å, c = 11.165 Å, β = 104.22 °
Na ×8; neighbours 7 O at 2.32–2.67 Å
Te ×8; neighbours 3 O at 1.84–1.95 Å
Te ×8; neighbours 5 O at 1.86–2.36 Å
W ×4; neighbours 6 O at 1.76–2.13 Å
O ×8; neighbours 1 W at 1.94 Å, 1 Te at 1.97 Å, 1 Na at 2.32 Å
O ×8; neighbours 2 Te at 1.86–2.36 Å, 2 Na at 2.51–2.63 Å
O ×8; neighbours 2 Te at 1.95–2.02 Å, 2 Na at 2.52–2.67 Å
O ×8; neighbours 2 Te at 1.86–2.30 Å, 2 Na at 2.36–2.40 Å
O ×8; neighbours 1 Te at 1.84 Å, 1 W at 2.13 Å
O ×8; neighbours 1 W at 1.76 Å
Volume 268.2 Å³ per formula unit, formation energy -2896 kJ/mol


Relaxed crystal structures (±1.2 kcal/mol per atom)

KTiPO5
Space group Pna2_1 (No. 33), 64 atoms in the conventional cell
Cell: a = 12.770 Å, b = 6.378 Å, c = 10.572 Å
K ×4 at 0.6055 0.2015 0.5627; neighbours 9 O at 2.67–3.16 Å
K ×4 at 0.3761 0.2205 0.8084; neighbours 8 O at 2.71–3.01 Å
Ti ×4 at 0.7461 0.7697 0.7524; neighbours 6 O at 1.74–2.08 Å
Ti ×4 at 0.8730 0.9997 0.5012; neighbours 6 O at 1.72–2.15 Å
P ×4 at 0.9976 0.8369 0.7614; neighbours 4 O at 1.52–1.55 Å
P ×4 at 0.8190 0.5019 0.5138; neighbours 4 O at 1.53–1.55 Å
O ×4 at 0.7534 0.9613 0.9006; neighbours 1 P at 1.53 Å, 1 Ti at 1.99 Å, 2 K at 2.74–2.99 Å
O ×4 at 0.7531 0.0383 0.1291; neighbours 1 P at 1.55 Å, 1 Ti at 1.97 Å, 2 K at 2.89–3.01 Å
O ×4 at 0.6114 0.1920 0.9890; neighbours 1 P at 1.53 Å, 1 Ti at 1.98 Å
O ×4 at 0.6122 0.8108 0.0418; neighbours 1 P at 1.53 Å, 1 Ti at 2.04 Å, 2 K at 2.79–2.83 Å
O ×4 at 0.0933 0.6936 0.7424; neighbours 1 P at 1.54 Å, 1 Ti at 1.97 Å, 1 K at 3.16 Å
O ×4 at 0.2763 0.4588 0.3905; neighbours 2 Ti at 1.72–2.08 Å, 2 K at 2.71–3.02 Å
O ×4 at 0.7250 0.4679 0.1442; neighbours 2 Ti at 1.74–1.97 Å, 2 K at 2.77–2.94 Å
O ×4 at 0.5143 0.4880 0.1516; neighbours 1 P at 1.52 Å, 1 Ti at 2.15 Å, 2 K at 2.67–2.86 Å
O ×4 at 0.4909 0.4656 0.3847; neighbours 1 P at 1.55 Å, 1 Ti at 1.96 Å, 2 K at 2.75–2.92 Å
O ×4 at 0.6001 0.1988 0.2801; neighbours 1 P at 1.54 Å, 1 Ti at 2.04 Å, 2 K at 2.71–2.99 Å
Volume 107.6 Å³ per formula unit, formation energy -536 kcal/mol

Ho5Ni2In4
Space group Pbam (No. 55), 22 atoms in the conventional cell
Cell: a = 7.868 Å, b = 17.711 Å, c = 3.532 Å
Ho ×2 at 0.0000 0.5000 0.5000; neighbours 8 In at 3.16–3.26 Å, 6 Ho at 3.35–4.38 Å
Ho ×4 at 0.2458 0.2784 0.5000; neighbours 4 Ni at 2.85–2.88 Å, 6 In at 3.20–3.29 Å, 7 Ho at 3.53–4.38 Å
Ho ×4 at 0.1202 0.0859 0.5000; neighbours 2 Ni at 2.74 Å, 6 In at 3.13–3.34 Å, 6 Ho at 3.35–3.80 Å
In ×4 at 0.2056 0.9301 0.0000; neighbours 1 Ni at 2.87 Å, 8 Ho at 3.13–3.34 Å, 3 In at 3.21–3.53 Å
In ×4 at 0.0694 0.6519 0.0000; neighbours 2 Ni at 2.80–3.29 Å, 8 Ho at 3.20–3.29 Å, 3 In at 3.21–3.53 Å
Ni ×4 at 0.0245 0.1959 0.0000; neighbours 6 Ho at 2.74–2.88 Å, 3 In at 2.80–3.29 Å
Volume 246.1 Å³ per formula unit, formation energy -161 kcal/mol

Na2Ga2H4Si3O12
Space group P1 (No. 1), 92 atoms in the conventional cell
Cell: a = 9.765 Å, b = 9.947 Å, c = 13.267 Å, α = 70.50 °, β = 70.09 °, γ = 83.50 °
Na: neighbours 6 O at 2.26–2.71 Å
Ga: neighbours 4 O at 1.78–1.87 Å
Si: neighbours 4 O at 1.60–1.65 Å
H: neighbours 1 O at 0.96–0.98 Å
O: neighbours 0 to 2 Si at 1.60–1.65 Å, 0 to 2 Ga at 1.78–1.87 Å, 0 to 2 Na at 2.26–2.71 Å, 0 to 2 H at 0.96–0.98 Å
Volume 285.5 Å³ per formula unit, formation energy -1243 kcal/mol

Na2HgInBr6
Space group Fm-3m (No. 225), 40 atoms in the conventional cell
Cell: a = 10.992 Å
Na ×8 at 0.2500 0.7500 0.7500
In ×4 at 0.0000 0.5000 0.0000; neighbours 6 Br at 2.68 Å
Hg ×4 at 0.0000 0.0000 0.0000; neighbours 6 Br at 2.81 Å
Br ×24 at 0.2439 0.5000 0.0000; neighbours 1 In at 2.68 Å, 1 Hg at 2.81 Å
Volume 332.0 Å³ per formula unit, formation energy -224 kcal/mol